# Crystal structures (calculated, machine-learned potential, ±1.2 kcal/mol per atom)

### K3ZnB5O10
Space group P2_1/c (No. 14), 76 atoms in the conventional cell
Cell: a = 7.647 Å, b = 19.031 Å, c = 8.037 Å, β = 121.61 °
K ×4 at 0.6549 0.5788 0.0106; neighbours 9 O at 2.65–3.41 Å
K ×4 at 0.6731 0.5632 0.4629; neighbours 7 O at 2.66–3.28 Å
K ×4 at 0.2315 0.7540 0.7741; neighbours 8 O at 2.55–3.29 Å
Zn ×4 at 0.1677 0.6052 0.4939; neighbours 4 O at 1.96–2.01 Å
B ×4 at 0.1710 0.5773 0.1445; neighbours 3 O at 1.34–1.42 Å
B ×4 at 0.9395 0.6605 0.8713; neighbours 4 O at 1.46 Å
B ×4 at 0.8358 0.7112 0.3246; neighbours 3 O at 1.34–1.41 Å
B ×4 at 0.1721 0.5758 0.8385; neighbours 3 O at 1.34–1.42 Å
B ×4 at 0.5703 0.6971 0.6913; neighbours 3 O at 1.33–1.41 Å
O ×4 at 0.8869 0.6432 0.3510; neighbours 1 B at 1.34 Å, 1 Zn at 1.97 Å, 2 K at 2.65–2.71 Å
O ×4 at 0.2447 0.5536 0.3263; neighbours 1 B at 1.34 Å, 1 Zn at 1.99 Å, 2 K at 2.66–2.86 Å
O ×4 at 0.3730 0.6804 0.6050; neighbours 1 B at 1.33 Å, 1 Zn at 1.96 Å, 3 K at 2.55–3.41 Å
O ×4 at 0.0238 0.8714 0.5644; neighbours 2 B at 1.37–1.46 Å, 2 K at 2.75–2.79 Å
O ×4 at 0.2387 0.5469 0.7291; neighbours 1 B at 1.34 Å, 1 Zn at 2.01 Å, 3 K at 2.84–3.00 Å
O ×4 at 0.6266 0.7312 0.2187; neighbours 2 B at 1.41 Å, 3 K at 3.28–3.41 Å
O ×4 at 0.7194 0.6463 0.7556; neighbours 2 B at 1.37–1.46 Å, 2 K at 2.67–2.70 Å
O ×4 at 0.9788 0.7359 0.8954; neighbours 2 B at 1.37–1.46 Å, 2 K at 2.60–2.62 Å
O ×4 at 0.7497 0.4485 0.9684; neighbours 2 B at 1.42 Å, 3 K at 2.65–3.28 Å
O ×4 at 0.0361 0.6304 0.7715; neighbours 2 B at 1.37–1.46 Å, 2 K at 2.78–2.88 Å
Volume 249.0 Å³ per formula unit, formation energy -1127 kcal/mol

### K2ZrB2O6
Space group R-3m (No. 166), 33 atoms in the conventional cell
Cell: a = 5.272 Å, c = 17.338 Å
K ×6 at 0.6667 0.3333 0.1237; neighbours 9 O at 2.79–2.92 Å
Zr ×3 at 0.0000 0.0000 0.0000; neighbours 6 O at 2.08 Å
B ×6 at 0.3333 0.6667 0.2624; neighbours 3 O at 1.38 Å
O ×18 at 0.4839 0.5161 0.2618; neighbours 1 B at 1.38 Å, 1 Zr at 2.08 Å, 3 K at 2.79–2.92 Å
Volume 139.1 Å³ per formula unit, formation energy -743 kcal/mol
Same arrangement of atoms: K2MgC2O6

### K3BP2
Space group C2/c (No. 15), 24 atoms in the conventional cell
Cell: a = 9.314 Å, b = 8.781 Å, c = 8.865 Å, β = 111.03 °
K ×4 at 0.0000 0.6510 0.2500; neighbours 1 B at 3.24 Å, 6 P at 3.34–3.73 Å, 8 K at 3.42–4.39 Å
K ×8 at 0.7029 0.5500 0.4828; neighbours 2 B at 3.03–3.28 Å, 5 P at 3.27–3.52 Å, 9 K at 3.42–4.52 Å
B ×4 at 0.0000 0.2821 0.2500; neighbours 2 P at 1.77 Å, 5 K at 3.03–3.28 Å
P ×8 at 0.1308 0.2772 0.1460; neighbours 1 B at 1.77 Å, 8 K at 3.27–3.73 Å
Volume 169.2 Å³ per formula unit, formation energy -69 kcal/mol

### KBS2
Space group R-3c (No. 167), 72 atoms in the conventional cell
Cell: a = 15.535 Å, c = 8.241 Å
K ×18 at 0.7843 0.6667 0.4167; neighbours 7 S at 3.19–3.44 Å
B ×18 at 0.4487 0.6667 0.4167; neighbours 3 S at 1.77–1.83 Å
S ×18 at 0.8799 0.8799 0.2500; neighbours 2 B at 1.83 Å, 2 K at 3.19 Å
S ×18 at 0.2292 0.2292 0.2500; neighbours 1 B at 1.77 Å, 5 K at 3.21–3.44 Å
Volume 95.7 Å³ per formula unit, formation energy -95 kcal/mol
Same arrangement of atoms: RbBS2, NaBO2, KBO2, GdBN2

### K2B2S7
Space group C2/c (No. 15), 44 atoms in the conventional cell
Cell: a = 14.663 Å, b = 6.737 Å, c = 11.529 Å, β = 122.09 °
K ×8 at 0.3988 0.2667 0.4781; neighbours 10 S at 3.16–3.95 Å
B ×8 at 0.1166 0.7226 0.3512; neighbours 4 S at 1.90–1.92 Å
S ×4 at 0.0000 0.5401 0.2500; neighbours 2 B at 1.92 Å, 4 K at 3.37–3.95 Å
S ×8 at 0.0781 0.0185 0.7695; neighbours 1 B at 1.92 Å, 1 S at 2.09 Å, 3 K at 3.23–3.42 Å
S ×8 at 0.1364 0.2945 0.0284; neighbours 1 B at 1.91 Å, 1 S at 2.08 Å, 3 K at 3.22–3.59 Å
S ×8 at 0.7319 0.8823 0.8395; neighbours 1 B at 1.90 Å, 1 S at 2.08 Å, 2 K at 3.16–3.26 Å
Volume 241.2 Å³ per formula unit, formation energy -203 kcal/mol

### K4B9Se9
Space group Cm (No. 8), 264 atoms in the conventional cell
Cell: a = 16.324 Å, b = 40.867 Å, c = 9.776 Å, β = 109.61 °
K: neighbours 6 to 8 Se at 3.09–4.16 Å
B: neighbours 0 to 5 B at 1.75–1.80 Å, 1 to 3 Se at 1.88–2.00 Å
Se: neighbours 1 to 2 B at 1.88–2.00 Å, 2 to 5 K at 3.09–4.16 Å
Volume 511.9 Å³ per formula unit, formation energy -341 kcal/mol

### K2B2Se7
Space group C2/c (No. 15), 44 atoms in the conventional cell
Cell: a = 15.418 Å, b = 7.000 Å, c = 12.063 Å, β = 120.51 °
K ×8 at 0.1018 0.7746 0.0211; neighbours 10 Se at 3.27–4.16 Å
B ×8 at 0.3834 0.2233 0.1512; neighbours 4 Se at 2.04–2.06 Å
Se ×4 at 0.5000 0.0336 0.2500; neighbours 2 B at 2.06 Å, 4 K at 3.55–4.16 Å
Se ×8 at 0.1299 0.3010 0.0250; neighbours 1 B at 2.04 Å, 1 Se at 2.37 Å, 3 K at 3.34–3.71 Å
Se ×8 at 0.2693 0.1106 0.1689; neighbours 1 B at 2.04 Å, 1 Se at 2.37 Å, 2 K at 3.27–3.42 Å
Se ×8 at 0.4172 0.4903 0.2317; neighbours 1 B at 2.05 Å, 1 Se at 2.36 Å, 3 K at 3.34–3.59 Å
Volume 280.4 Å³ per formula unit, formation energy -160 kcal/mol

### LaB4
Space group P4/mbm (No. 127), 20 atoms in the conventional cell
Cell: a = 7.293 Å, c = 4.164 Å
La ×4 at 0.1834 0.6834 0.0000; neighbours 18 B at 2.80–3.14 Å, 7 La at 3.77–4.16 Å
B ×8 at 0.9614 0.8266 0.5000; neighbours 5 B at 1.78–1.83 Å, 4 La at 2.84–2.91 Å
B ×4 at 0.5000 0.5000 0.2056; neighbours 5 B at 1.71–1.78 Å, 4 La at 2.80 Å
B ×4 at 0.5883 0.0883 0.5000; neighbours 3 B at 1.78–1.82 Å, 6 La at 2.96–3.14 Å
Volume 55.4 Å³ per formula unit, formation energy -70 kcal/mol
Same arrangement of atoms: PuB4, UB4, TbB4, TmB4